## Relaxed crystal structures (computed, machine-learned potential, ±3 kJ/mol per atom)

### LiSn2P3O10
Space group P2_1/c (No. 14), 64 atoms in the conventional cell
Cell: a = 11.884 Å, b = 7.389 Å, c = 10.307 Å, β = 97.69 °
Li ×4; neighbours 4 O at 1.87–2.20 Å
Sn ×4; neighbours 3 O at 2.13–2.16 Å
Sn ×4; neighbours 4 O at 2.14–2.60 Å
P ×4; neighbours 4 O at 1.48–1.59 Å
P ×4; neighbours 4 O at 1.47–1.62 Å
P ×4; neighbours 4 O at 1.51–1.61 Å
O ×4; neighbours 1 P at 1.51 Å, 1 Sn at 2.21 Å
O ×4; neighbours 1 P at 1.52 Å, 1 Sn at 2.14 Å, 1 Li at 2.20 Å
O ×4; neighbours 1 P at 1.51 Å, 1 Sn at 2.15 Å
O ×4; neighbours 1 P at 1.54 Å, 1 Li at 2.01 Å, 1 Sn at 2.16 Å
O ×4; neighbours 2 P at 1.57–1.62 Å
O ×4; neighbours 2 P at 1.59–1.61 Å
O ×4; neighbours 1 P at 1.52 Å, 1 Sn at 2.13 Å
O ×4; neighbours 1 P at 1.48 Å, 1 Li at 1.98 Å, 1 Sn at 2.60 Å
O ×4; neighbours 1 P at 1.51 Å, 1 Sn at 2.14 Å
O ×4; neighbours 1 P at 1.47 Å, 1 Li at 1.87 Å
Volume 224.2 Å³ per formula unit, formation energy -3509 kJ/mol

### LiSn2P3O12
Space group Pca2_1 (No. 29), 72 atoms in the conventional cell
Cell: a = 8.632 Å, b = 11.906 Å, c = 8.736 Å
Li ×4; neighbours 4 O at 1.91–2.00 Å
Sn ×4; neighbours 6 O at 1.98–2.08 Å
Sn ×4; neighbours 6 O at 1.94–2.09 Å
P ×4; neighbours 4 O at 1.50–1.56 Å
P ×4; neighbours 4 O at 1.52–1.54 Å
P ×4; neighbours 4 O at 1.50–1.55 Å
O ×4; neighbours 1 P at 1.54 Å, 1 Sn at 1.94 Å
O ×4; neighbours 1 P at 1.50 Å, 1 Sn at 2.00 Å
O ×4; neighbours 1 P at 1.50 Å, 1 Sn at 2.01 Å
O ×4; neighbours 1 P at 1.52 Å, 1 Sn at 1.99 Å
O ×4; neighbours 1 P at 1.52 Å, 1 Sn at 1.98 Å
O ×4; neighbours 1 P at 1.52 Å, 1 Sn at 2.00 Å
O ×4; neighbours 1 P at 1.50 Å, 1 Sn at 2.08 Å
O ×4; neighbours 1 P at 1.56 Å, 1 Li at 1.94 Å, 1 Sn at 2.01 Å
O ×4; neighbours 1 P at 1.53 Å, 1 Sn at 1.98 Å
O ×4; neighbours 1 P at 1.54 Å, 1 Li at 1.98 Å, 1 Sn at 2.09 Å
O ×4; neighbours 1 P at 1.54 Å, 1 Li at 2.00 Å, 1 Sn at 2.07 Å
O ×4; neighbours 1 P at 1.55 Å, 1 Li at 1.91 Å, 1 Sn at 2.05 Å
Volume 224.4 Å³ per formula unit, formation energy -4121 kJ/mol

### Li2SnP2O7
Space group P2_1/c (No. 14), 96 atoms in the conventional cell
Cell: a = 11.991 Å, b = 10.430 Å, c = 10.222 Å, β = 106.26 °
Li ×4; neighbours 4 O at 1.92–2.02 Å
Li ×4; neighbours 4 O at 1.92–2.03 Å
Li ×4; neighbours 4 O at 1.91–2.14 Å
Li ×4; neighbours 4 O at 1.90–1.98 Å
Sn ×4; neighbours 5 O at 2.21–2.51 Å
Sn ×4; neighbours 6 O at 2.21–2.85 Å
P ×4; neighbours 4 O at 1.50–1.59 Å
P ×4; neighbours 4 O at 1.50–1.61 Å
P ×4; neighbours 4 O at 1.49–1.63 Å
P ×4; neighbours 4 O at 1.52–1.61 Å
O ×4; neighbours 1 P at 1.51 Å, 2 Li at 1.92 Å
O ×4; neighbours 1 P at 1.52 Å, 1 Li at 1.94 Å, 1 Sn at 2.34 Å
O ×4; neighbours 1 P at 1.56 Å, 2 Sn at 2.29–2.31 Å
O ×4; neighbours 1 P at 1.50 Å, 1 Li at 1.92 Å, 2 Sn at 2.76–2.85 Å
O ×4; neighbours 2 P at 1.59–1.61 Å
O ×4; neighbours 1 P at 1.50 Å, 2 Li at 1.90–1.98 Å
O ×4; neighbours 1 P at 1.55 Å, 1 Li at 1.94 Å, 1 Sn at 2.26 Å
O ×4; neighbours 1 P at 1.50 Å, 2 Li at 1.96–1.98 Å
O ×4; neighbours 2 P at 1.61–1.63 Å
O ×4; neighbours 1 P at 1.49 Å, 2 Li at 1.91–2.14 Å
O ×4; neighbours 1 P at 1.55 Å, 2 Sn at 2.21–2.38 Å
O ×4; neighbours 1 P at 1.52 Å, 2 Li at 2.02 Å, 1 Sn at 2.51 Å
O ×4; neighbours 1 P at 1.51 Å, 2 Li at 1.92 Å, 1 Sn at 2.79 Å
O ×4; neighbours 1 P at 1.53 Å, 1 Li at 2.02 Å, 1 Sn at 2.21 Å
Volume 153.4 Å³ per formula unit, formation energy -2784 kJ/mol

### LiSn2P5O15
Space group Pc (No. 7), 46 atoms in the conventional cell
Cell: a = 5.375 Å, b = 9.774 Å, c = 13.216 Å, β = 113.36 °
Li ×2; neighbours 5 O at 1.94–2.43 Å
Sn ×2; neighbours 5 O at 2.30–2.54 Å
Sn ×2; neighbours 5 O at 2.19–2.58 Å
P ×2; neighbours 4 O at 1.49–1.59 Å
P ×2; neighbours 4 O at 1.48–1.59 Å
P ×2; neighbours 4 O at 1.48–1.61 Å
P ×2; neighbours 4 O at 1.48–1.60 Å
P ×2; neighbours 4 O at 1.48–1.60 Å
O ×2; neighbours 1 P at 1.49 Å, 1 Li at 2.00 Å, 1 Sn at 2.41 Å
O ×2; neighbours 1 P at 1.49 Å, 1 Sn at 2.19 Å
O ×2; neighbours 1 P at 1.49 Å, 1 Sn at 2.25 Å
O ×2; neighbours 2 P at 1.59 Å
O ×2; neighbours 1 P at 1.48 Å, 1 Li at 2.43 Å, 1 Sn at 2.44 Å
O ×2; neighbours 1 P at 1.48 Å, 1 Sn at 2.40 Å
O ×2; neighbours 2 P at 1.58–1.61 Å
O ×2; neighbours 2 P at 1.59 Å
O ×2; neighbours 2 P at 1.59–1.61 Å
O ×2; neighbours 1 P at 1.48 Å, 1 Sn at 2.51 Å
O ×2; neighbours 1 P at 1.48 Å, 1 Li at 1.97 Å, 1 Sn at 2.58 Å
O ×2; neighbours 2 P at 1.59 Å
O ×2; neighbours 1 P at 1.49 Å, 1 Sn at 2.30 Å
O ×2; neighbours 1 P at 1.50 Å, 1 Li at 2.11 Å, 1 Sn at 2.31 Å
O ×2; neighbours 1 P at 1.48 Å, 1 Li at 1.94 Å, 1 Sn at 2.54 Å
Volume 318.7 Å³ per formula unit, formation energy -5123 kJ/mol